## Crystal structure (computed, ±0.7 kcal/mol per atom)

### CdCl2O
Space group P2_12_12_1 (No. 19), 16 atoms in the conventional cell
Cell: a = 5.404 Å, b = 6.088 Å, c = 10.363 Å
Cd ×4 at 0.0035 0.3215 0.8748; neighbours 2 O at 2.18 Å, 4 Cl at 2.51–2.91 Å
Cl ×4 at 0.5014 0.6452 0.0663; neighbours 1 O at 1.68 Å, 1 Cd at 2.91 Å
Cl ×4 at 0.5019 0.2495 0.8864; neighbours 3 Cd at 2.51–2.75 Å
O ×4 at 0.9983 0.6650 0.8157; neighbours 1 Cl at 1.68 Å, 2 Cd at 2.18 Å
Volume 85.2 Å³ per formula unit, formation energy -73 kcal/mol

* * *

## Crystal structures (±0.03 eV/atom)

### Rb4CdV5ClO15
Space group P4 (No. 75), 26 atoms in the conventional cell
Cell: a = 9.142 Å, c = 5.455 Å
Rb ×4 at 0.1754 0.3368 0.9375
V ×4 at 0.1171 0.6432 0.4617
V ×1 at 0.0000 0.0000 0.4942
Cd ×1 at 0.5000 0.5000 0.5014
Cl ×1 at 0.5000 0.5000 0.0337
O ×4 at 0.6439 0.8870 0.1616
O ×2 at 0.5000 0.0000 0.5778
O ×4 at 0.2873 0.6130 0.5613
O ×1 at 0.0000 0.0000 0.2030
O ×4 at 0.9458 0.1903 0.5844
Volume 455.9 Å³ per formula unit, formation energy -2.353 eV/atom

### Cd2TeCl2O3
Space group Pccn (No. 56), 64 atoms in the conventional cell
Cell: a = 10.793 Å, b = 15.595 Å, c = 8.288 Å
Cd ×8 at 0.7219 0.9497 0.9064
Cd ×8 at 0.4732 0.8870 0.6602
Te ×8 at 0.4770 0.3954 0.2715
Cl ×8 at 0.5819 0.7028 0.3567
Cl ×8 at 0.7319 0.1170 0.4620
O ×8 at 0.0442 0.4951 0.1979
O ×8 at 0.9242 0.9130 0.9402
O ×8 at 0.8170 0.5773 0.1611
Volume 174.4 Å³ per formula unit, formation energy -1.305 eV/atom

### Tl4CdV5ClO15
Space group P4 (No. 75), 26 atoms in the conventional cell
Cell: a = 9.138 Å, c = 5.347 Å
Tl ×4 at 0.3360 0.8195 0.9197
V ×4 at 0.3562 0.1183 0.4473
V ×1 at 0.0000 0.0000 0.4772
Cd ×1 at 0.5000 0.5000 0.5014
Cl ×1 at 0.5000 0.5000 0.0257
O ×4 at 0.6452 0.8801 0.1409
O ×2 at 0.5000 0.0000 0.5603
O ×4 at 0.6173 0.7118 0.5592
O ×4 at 0.9484 0.1910 0.5698
O ×1 at 0.0000 0.0000 0.1807
Volume 446.5 Å³ per formula unit, formation energy -1.964 eV/atom